Crystal structures (computed, from a machine-learned potential, ±1.2 kcal/mol per atom)

Li2CoSi2O6
Space group Fdd2 (No. 43), 264 atoms in the conventional cell
Cell: a = 6.225 Å, b = 20.867 Å, c = 23.206 Å
Li ×8 at 0.7500 0.7500 0.5145; neighbours 4 O at 1.92–1.99 Å
Li ×8 at 0.7500 0.7500 0.8445; neighbours 4 O at 1.99–2.12 Å
Li ×16 at 0.4966 0.6840 0.7305; neighbours 4 O at 1.93–2.15 Å
Li ×16 at 0.9963 0.6409 0.5706; neighbours 4 O at 1.95–2.06 Å
Co ×8 at 0.7500 0.7500 0.6330; neighbours 4 O at 1.91–1.95 Å
Co ×16 at 0.4937 0.6697 0.9284; neighbours 4 O at 1.94–2.00 Å
Si ×8 at 0.2500 0.7500 0.8389; neighbours 4 O at 1.59–1.67 Å
Si ×8 at 0.2500 0.7500 0.5186; neighbours 4 O at 1.59–1.68 Å
Si ×16 at 0.0063 0.6920 0.7413; neighbours 4 O at 1.58–1.67 Å
Si ×16 at 0.5047 0.6400 0.5696; neighbours 4 O at 1.59–1.68 Å
O ×16 at 0.5329 0.7391 0.9836; neighbours 1 Si at 1.59 Å, 1 Li at 1.92 Å, 1 Co at 1.95 Å
O ×16 at 0.9774 0.7373 0.6871; neighbours 1 Si at 1.58 Å, 1 Co at 1.91 Å, 1 Li at 1.93 Å
O ×16 at 0.7171 0.6830 0.5749; neighbours 1 Si at 1.60 Å, 2 Li at 1.95–1.99 Å, 1 Co at 1.95 Å
O ×16 at 0.2885 0.6853 0.5602; neighbours 2 Si at 1.66–1.68 Å, 1 Li at 2.06 Å
O ×16 at 0.2680 0.6837 0.8723; neighbours 1 Si at 1.59 Å, 1 Co at 1.94 Å, 1 Li at 1.97 Å
O ×16 at 0.7839 0.6524 0.7584; neighbours 2 Si at 1.66–1.68 Å, 1 Li at 2.01 Å
O ×16 at 0.0363 0.7435 0.7958; neighbours 2 Si at 1.67 Å, 2 Li at 2.12–2.15 Å
O ×16 at 0.7184 0.6599 0.8707; neighbours 1 Si at 1.59 Å, 1 Co at 1.95 Å, 1 Li at 1.99 Å
O ×16 at 0.2149 0.6469 0.7396; neighbours 1 Si at 1.60 Å, 2 Li at 1.93–2.05 Å, 1 Co at 2.00 Å
Volume 125.6 Å³ per formula unit, formation energy -662 kcal/mol

FeTiSe
Space group F-43m (No. 216), 12 atoms in the conventional cell
Cell: a = 5.595 Å
Ti ×4 at 0.0000 0.0000 0.0000; neighbours 4 Fe at 2.42 Å, 6 Se at 2.80 Å
Fe ×4 at 0.7500 0.7500 0.7500; neighbours 4 Se at 2.42 Å, 4 Ti at 2.42 Å
Se ×4 at 0.0000 0.5000 0.0000; neighbours 4 Fe at 2.42 Å, 6 Ti at 2.80 Å
Volume 43.8 Å³ per formula unit, formation energy -41 kcal/mol
Same arrangement of atoms: VPtGa, MnAuSn, WRuSn, MgPtSb

W5P2O19
Space group P2_1 (No. 4), 52 atoms in the conventional cell
Cell: a = 6.557 Å, b = 5.277 Å, c = 20.560 Å, β = 96.21 °
P ×2 at 0.7481 0.7708 0.8404; neighbours 4 O at 1.51–1.53 Å
P ×2 at 0.7896 0.7348 0.2650; neighbours 4 O at 1.52 Å
W ×2 at 0.1493 0.7608 0.9623; neighbours 6 O at 1.87–1.96 Å
W ×2 at 0.8892 0.7480 0.6829; neighbours 6 O at 1.80–2.03 Å
W ×2 at 0.1784 0.7476 0.5346; neighbours 6 O at 1.87–1.96 Å
W ×2 at 0.4741 0.7438 0.3886; neighbours 6 O at 1.83–1.99 Å
W ×2 at 0.5400 0.7594 0.1089; neighbours 6 O at 1.82–2.01 Å
O ×2 at 0.9834 0.5373 0.0038; neighbours 2 W at 1.87 Å
O ×2 at 0.0313 0.7491 0.6126; neighbours 2 W at 1.80–1.96 Å
O ×2 at 0.7809 0.7351 0.7692; neighbours 1 P at 1.51 Å, 1 W at 1.98 Å
O ×2 at 0.9553 0.7611 0.8825; neighbours 1 P at 1.53 Å, 1 W at 1.96 Å
O ×2 at 0.9753 0.5312 0.4950; neighbours 2 W at 1.87 Å
O ×2 at 0.2629 0.5251 0.3409; neighbours 2 W at 1.81–1.98 Å
O ×2 at 0.3075 0.0287 0.3509; neighbours 2 W at 1.81–1.97 Å
O ×2 at 0.6483 0.2574 0.9656; neighbours 2 W at 1.86–1.88 Å
O ×2 at 0.2980 0.2718 0.8064; neighbours 1 P at 1.53 Å, 1 W at 1.94 Å
O ×2 at 0.3881 0.2460 0.6929; neighbours 1 P at 1.53 Å, 1 W at 1.99 Å
O ×2 at 0.6772 0.2455 0.5400; neighbours 2 W at 1.86–1.89 Å
O ×2 at 0.3214 0.9865 0.9174; neighbours 2 W at 1.82–1.94 Å
O ×2 at 0.2880 0.4805 0.9258; neighbours 2 W at 1.82–1.93 Å
O ×2 at 0.6505 0.0294 0.8487; neighbours 1 P at 1.52 Å, 1 W at 2.01 Å
O ×2 at 0.6128 0.5578 0.8607; neighbours 1 P at 1.52 Å, 1 W at 2.00 Å
O ×2 at 0.0595 0.4476 0.7172; neighbours 1 P at 1.52 Å, 1 W at 2.02 Å
O ×2 at 0.1083 0.9758 0.7294; neighbours 1 P at 1.52 Å, 1 W at 2.03 Å
O ×2 at 0.3818 0.9615 0.5814; neighbours 2 W at 1.83–1.92 Å
O ×2 at 0.3341 0.4621 0.5713; neighbours 2 W at 1.83–1.93 Å
Volume 353.6 Å³ per formula unit, formation energy -1363 kcal/mol

AgZn2InTe4
Space group I-42m (No. 121), 16 atoms in the conventional cell
Cell: a = 6.250 Å, c = 12.449 Å
Zn ×4 at 0.5000 0.0000 0.7500; neighbours 4 Te at 2.65 Å
In ×2 at 0.0000 0.0000 0.5000; neighbours 4 Te at 2.77 Å
Ag ×2 at 0.0000 0.0000 0.0000; neighbours 4 Te at 2.75 Å
Te ×8 at 0.7516 0.7516 0.8674; neighbours 2 Zn at 2.65 Å, 1 Ag at 2.75 Å, 1 In at 2.77 Å
Volume 243.2 Å³ per formula unit, formation energy -86 kcal/mol
Same arrangement of atoms: MnCu2SnTe4, AgZn2GaSe4, Cu2FeSiSe4, CoCu2SiS4

K4Na2TeO6
Space group P2_1/c (No. 14), 26 atoms in the conventional cell
Cell: a = 6.609 Å, b = 9.799 Å, c = 7.225 Å, β = 122.80 °
K ×4 at 0.3177 0.4848 0.7460; neighbours 6 O at 2.64–3.16 Å
K ×4 at 0.5015 0.3232 0.4860; neighbours 6 O at 2.65–2.81 Å
Na ×4 at 0.9841 0.2599 0.2769; neighbours 5 O at 2.22–2.69 Å
Te ×2 at 0.0000 0.0000 0.5000; neighbours 6 O at 1.95 Å
O ×4 at 0.7778 0.1514 0.4347; neighbours 1 Te at 1.96 Å, 2 Na at 2.25–2.44 Å, 4 K at 2.65–3.16 Å
O ×4 at 0.2524 0.1294 0.5539; neighbours 1 Te at 1.96 Å, 1 Na at 2.22 Å, 4 K at 2.67–2.78 Å
O ×4 at 0.8891 0.9923 0.1890; neighbours 1 Te at 1.95 Å, 2 Na at 2.39–2.69 Å, 4 K at 2.64–2.81 Å
Volume 196.7 Å³ per formula unit, formation energy -499 kcal/mol

PtB
Space group P6_3/mmc (No. 194), 4 atoms in the conventional cell
Cell: a = 3.769 Å, c = 3.522 Å
B ×2 at 0.0000 0.0000 0.5000; neighbours 2 B at 1.76 Å, 6 Pt at 2.35 Å
Pt ×2 at 0.6667 0.3333 0.7500; neighbours 6 B at 2.35 Å, 6 Pt at 2.80 Å
Volume 21.7 Å³ per formula unit, formation energy 6 kcal/mol

TbN3O15
Space group P-1 (No. 2), 38 atoms in the conventional cell
Cell: a = 7.506 Å, b = 7.632 Å, c = 10.103 Å, α = 104.36 °, β = 92.86 °, γ = 100.41 °
Tb ×2 at 0.5044 0.3942 0.6698; neighbours 9 O at 2.30–2.87 Å
N ×2 at 0.4063 0.1517 0.8303; neighbours 3 O at 1.19–1.30 Å
N ×2 at 0.7486 0.3294 0.4566; neighbours 3 O at 1.19–1.32 Å
N ×2 at 0.7535 0.6921 0.8265; neighbours 3 O at 1.19–1.29 Å
O ×2 at 0.2093 0.6461 0.9284; neighbours 1 O at 1.20 Å
O ×2 at 0.3175 0.1412 0.4397; neighbours 1 O at 1.20 Å, 1 Tb at 2.75 Å
O ×2 at 0.1180 0.3112 0.6797; neighbours 1 O at 1.20 Å, 1 Tb at 2.87 Å
O ×2 at 0.0369 0.2568 0.7664; neighbours 1 O at 1.20 Å
O ×2 at 0.7786 0.2350 0.9660; neighbours 1 O at 1.20 Å
O ×2 at 0.1604 0.1040 0.3930; neighbours 1 O at 1.20 Å
O ×2 at 0.4231 0.3274 0.8768; neighbours 1 N at 1.29 Å, 1 Tb at 2.36 Å
O ×2 at 0.4387 0.1002 0.7032; neighbours 1 N at 1.30 Å, 1 Tb at 2.32 Å
O ×2 at 0.3641 0.0451 0.8968; neighbours 1 N at 1.19 Å
O ×2 at 0.7148 0.2323 0.5394; neighbours 1 N at 1.26 Å, 1 Tb at 2.42 Å
O ×2 at 0.6556 0.4627 0.4715; neighbours 1 N at 1.32 Å, 2 Tb at 2.40–2.47 Å
O ×2 at 0.8543 0.3092 0.3724; neighbours 1 N at 1.19 Å
O ×2 at 0.5889 0.7023 0.7927; neighbours 1 N at 1.29 Å, 1 Tb at 2.33 Å
O ×2 at 0.7885 0.5287 0.7835; neighbours 1 N at 1.29 Å, 1 Tb at 2.30 Å
O ×2 at 0.8653 0.8216 0.8891; neighbours 1 N at 1.19 Å
Volume 274.3 Å³ per formula unit, formation energy -276 kcal/mol

Li9Co5Mn2O16
Space group P1 (No. 1), 32 atoms in the conventional cell
Cell: a = 4.945 Å, b = 5.601 Å, c = 10.153 Å, α = 106.00 °, β = 94.31 °, γ = 106.46 °
Li ×1 at 0.4988 0.9386 0.1215; neighbours 6 O at 1.96–2.10 Å
Li ×1 at 0.5052 0.3222 0.3851; neighbours 6 O at 1.92–2.17 Å
Li ×1 at 0.4943 0.6831 0.6322; neighbours 6 O at 2.02–2.16 Å
Li ×1 at 0.4908 0.0518 0.8592; neighbours 6 O at 1.96–2.27 Å
Li ×1 at 0.5004 0.4344 0.1214; neighbours 6 O at 2.05–2.11 Å
Li ×1 at 0.5007 0.8156 0.3877; neighbours 6 O at 2.02–2.17 Å
Li ×1 at 0.5096 0.1996 0.6346; neighbours 6 O at 1.97–2.22 Å
Li ×1 at 0.4964 0.5508 0.8577; neighbours 6 O at 1.98–2.24 Å
Li ×1 at 0.9999 0.6179 0.7449; neighbours 6 O at 1.97–2.08 Å
Mn ×1 at 0.9959 0.9933 0.9919; neighbours 6 O at 1.81–2.02 Å
Mn ×1 at 0.0023 0.8764 0.2530; neighbours 6 O at 1.86–1.95 Å
Co ×1 at 0.0009 0.3761 0.2512; neighbours 6 O at 1.90–1.92 Å
Co ×1 at 0.0010 0.7501 0.5032; neighbours 6 O at 1.87–1.99 Å
Co ×1 at 0.0017 0.1261 0.7492; neighbours 6 O at 1.90–1.96 Å
Co ×1 at 0.9976 0.4999 0.9982; neighbours 6 O at 1.86–1.98 Å
Co ×1 at 0.0013 0.2540 0.5030; neighbours 6 O at 1.88–1.98 Å
O ×1 at 0.7776 0.7297 0.0665; neighbours 1 Co at 1.93 Å, 2 Mn at 1.94 Å, 3 Li at 2.06–2.24 Å
O ×1 at 0.7792 0.0982 0.3126; neighbours 1 Mn at 1.89 Å, 2 Co at 1.92–1.98 Å, 3 Li at 2.10–2.14 Å
O ×1 at 0.7735 0.4713 0.5550; neighbours 2 Co at 1.88 Å, 4 Li at 1.92–2.12 Å
O ×1 at 0.7698 0.8628 0.8231; neighbours 1 Mn at 1.81 Å, 1 Co at 1.96 Å, 4 Li at 1.96–2.09 Å
O ×1 at 0.7824 0.2296 0.0682; neighbours 2 Co at 1.91–1.93 Å, 1 Mn at 1.95 Å, 3 Li at 2.05–2.27 Å
O ×1 at 0.7778 0.6037 0.3118; neighbours 1 Mn at 1.89 Å, 2 Co at 1.92–1.99 Å, 3 Li at 2.09–2.11 Å
O ×1 at 0.7852 0.9797 0.5664; neighbours 3 Co at 1.90 Å, 3 Li at 2.02–2.16 Å
O ×1 at 0.7742 0.3430 0.8223; neighbours 2 Co at 1.86–1.92 Å, 4 Li at 1.97–2.04 Å
O ×1 at 0.2211 0.1483 0.1864; neighbours 1 Co at 1.92 Å, 2 Mn at 1.92–2.02 Å, 3 Li at 2.08–2.17 Å
O ×1 at 0.2173 0.5217 0.4334; neighbours 3 Co at 1.90–1.92 Å, 3 Li at 2.02–2.16 Å
O ×1 at 0.2274 0.9081 0.6790; neighbours 2 Co at 1.87–1.91 Å, 4 Li at 1.98–2.06 Å
O ×1 at 0.2193 0.2729 0.9370; neighbours 1 Mn at 1.89 Å, 2 Co at 1.91–1.95 Å, 3 Li at 2.05–2.14 Å
O ×1 at 0.2215 0.6509 0.1881; neighbours 1 Mn at 1.91 Å, 2 Co at 1.91–1.98 Å, 3 Li at 2.10–2.17 Å
O ×1 at 0.2224 0.0205 0.4298; neighbours 1 Mn at 1.86 Å, 2 Co at 1.96 Å, 3 Li at 2.03–2.22 Å
O ×1 at 0.2275 0.3840 0.6798; neighbours 2 Co at 1.88–1.90 Å, 4 Li at 1.97–2.02 Å
O ×1 at 0.2268 0.7857 0.9467; neighbours 1 Mn at 1.84 Å, 1 Co at 1.91 Å, 4 Li at 1.96–2.20 Å
Volume 255.6 Å³ per formula unit, formation energy -1396 kcal/mol